Relaxed crystal structure (computed, machine-learned potential, ±0.03 eV per atom)

Ag6GeSO8
Space group I4_1/amd (No. 141), 64 atoms in the conventional cell, origin choice 2
Cell: a = 7.001 Å, c = 18.053 Å
Ag ×16 at 0.7881 0.0000 0.5000; neighbours 4 O at 2.16–2.52 Å
Ag ×8 at 0.0000 0.7500 0.8640; neighbours 4 O at 2.38–2.52 Å
Ge ×4 at 0.0000 0.7500 0.6250; neighbours 4 O at 1.75 Å
S ×4 at 0.5000 0.2500 0.6250; neighbours 4 O at 1.48 Å
O ×16 at 0.8270 0.2500 0.8280; neighbours 1 S at 1.48 Å, 3 Ag at 2.52 Å
O ×16 at 0.5000 0.9560 0.8198; neighbours 1 Ge at 1.75 Å, 3 Ag at 2.16–2.38 Å
Volume 221.2 Å³ per formula unit, formation energy -14.53 eV per formula unit

---

Relaxed crystal structures (±0.05 eV/atom)

Ag2Zn3Ge3O12
Space group Ia-3d (No. 230), 160 atoms in the conventional cell
Cell: a = 12.091 Å
Zn ×24; neighbours 8 O at 2.28–2.34 Å
Ag ×16; neighbours 6 O at 2.10 Å
Ge ×24; neighbours 4 O at 1.76 Å
O ×96; neighbours 1 Ge at 1.76 Å, 1 Ag at 2.10 Å, 2 Zn at 2.28–2.34 Å
Volume 220.9 Å³ per formula unit, formation energy -1.204 eV/atom

Ag3Sn2Ge3P6
Space group I-43m (No. 217), 56 atoms in the conventional cell
Cell: a = 10.449 Å
Ag ×12; neighbours 2 P at 2.57 Å, 4 Ag at 2.87 Å, 2 Sn at 3.03 Å
Sn ×8; neighbours 3 P at 2.61 Å, 3 Ag at 3.03 Å
Ge ×12; neighbours 4 P at 2.33 Å
P ×24; neighbours 2 Ge at 2.33 Å, 1 Ag at 2.57 Å, 1 Sn at 2.61 Å
Volume 285.2 Å³ per formula unit, formation energy -0.073 eV/atom

Ag2PbGeS4
Space group Ama2 (No. 40), 32 atoms in the conventional cell
Cell: a = 10.108 Å, b = 10.289 Å, c = 6.766 Å
Ag ×8; neighbours 4 S at 2.49–2.98 Å
Ge ×4; neighbours 4 S at 2.20–2.22 Å
Pb ×4; neighbours 8 S at 2.85–3.54 Å
S ×8; neighbours 1 Ge at 2.22 Å, 2 Ag at 2.50–2.63 Å, 2 Pb at 2.85–3.54 Å
S ×4; neighbours 1 Ge at 2.21 Å, 2 Pb at 2.94 Å, 2 Ag at 2.98 Å
S ×4; neighbours 1 Ge at 2.20 Å, 2 Ag at 2.49 Å, 2 Pb at 3.33 Å
Volume 175.9 Å³ per formula unit, formation energy -0.370 eV/atom

Pm2AgGe
Space group Fm-3m (No. 225), 16 atoms in the conventional cell
Cell: a = 7.258 Å
Pm ×8; neighbours 4 Ag at 3.14 Å, 4 Ge at 3.14 Å, 6 Pm at 3.63 Å
Ag ×4; neighbours 8 Pm at 3.14 Å
Ge ×4; neighbours 8 Pm at 3.14 Å
Volume 95.6 Å³ per formula unit, formation energy -0.584 eV/atom